# FeA2Ga, A = Co, Rh and Ir, space group Fm-3m (No. 225) (computed, ±1.2 kcal/mol per atom)

| compound | a (Å) | A–Fe distance (Å) | formation energy (kcal/mol) |
| --- | --- | --- | --- |
| FeCo2Ga | 5.698 | 2.47 | -25 |
| FeRh2Ga | 5.969 | 2.58 | -47 |
| FeIr2Ga | 6.011 | 2.60 | -26 |

# Polymorphs of Mg14FeGa (±7 meV/atom)

1) Amm2, 338.0 Å³ per formula unit, energy above the lowest 2 meV/atom
   Mg: 8 to 12 Mg at 3.02–3.25 Å, 0 to 2 Fe at 2.92–3.19 Å, 0 to 2 Ga at 2.95–3.19 Å
   Ga: 10 Mg at 2.95–3.19 Å, 2 Fe at 3.13 Å
   Fe: 10 Mg at 2.92–3.19 Å, 2 Ga at 3.13 Å

2) P-6m2, 336.5 Å³ per formula unit, energy above the lowest 0 meV/atom
   Mg: 10 to 12 Mg at 3.02–3.21 Å, 0 to 2 Fe at 3.01–3.12 Å, 0 to 2 Ga at 3.09–3.12 Å
   Ga: 12 Mg at 3.09–3.12 Å
   Fe: 12 Mg at 3.01–3.12 Å

# Crystal structures (±0.05 eV/atom)

### Sc3Fe2Ga6
Space group Pnma (No. 62), 44 atoms in the conventional cell
Cell: a = 8.069 Å, b = 8.384 Å, c = 10.407 Å
Sc ×8 at 0.0670 0.4457 0.1401; neighbours 9 Ga at 2.81–3.10 Å, 3 Fe at 2.92–3.10 Å, 4 Sc at 3.24–3.65 Å
Sc ×4 at 0.0402 0.7500 0.5647; neighbours 11 Ga at 2.71–3.33 Å, 2 Fe at 3.01–3.23 Å, 4 Sc at 3.59–3.65 Å
Ga ×8 at 0.6152 0.0875 0.8446; neighbours 3 Fe at 2.54–2.66 Å, 4 Ga at 2.73–2.98 Å, 4 Sc at 2.83–3.04 Å
Ga ×8 at 0.7952 0.0064 0.5863; neighbours 2 Fe at 2.58–2.62 Å, 4 Ga at 2.59–2.77 Å, 5 Sc at 2.90–3.10 Å
Ga ×4 at 0.5978 0.2500 0.5900; neighbours 3 Fe at 2.38–2.63 Å, 4 Ga at 2.59–2.98 Å, 5 Sc at 2.91–3.33 Å
Ga ×4 at 0.2802 0.2500 0.2846; neighbours 1 Fe at 2.48 Å, 2 Ga at 2.61 Å, 6 Sc at 2.71–3.02 Å
Fe ×4 at 0.8161 0.2500 0.9789; neighbours 6 Ga at 2.38–2.58 Å, 1 Fe at 2.56 Å, 5 Sc at 2.99–3.10 Å
Fe ×4 at 0.8619 0.2500 0.7358; neighbours 1 Fe at 2.56 Å, 8 Ga at 2.60–2.66 Å, 3 Sc at 2.92–3.23 Å
Volume 176.0 Å³ per formula unit, formation energy -0.513 eV/atom

### Ga2FeSe4
Space group P-42m (No. 111), 7 atoms in the conventional cell
Cell: a = 5.414 Å, c = 5.683 Å
Ga ×2 at 0.5000 0.0000 0.5000; neighbours 4 Se at 2.42 Å
Fe ×1 at 0.5000 0.5000 0.0000; neighbours 4 Se at 2.46 Å
Se ×4 at 0.2341 0.2341 0.2416; neighbours 2 Ga at 2.42 Å, 1 Fe at 2.46 Å
Volume 166.6 Å³ per formula unit, formation energy -0.647 eV/atom

### Sm2Fe15Ga2
Space group Cm (No. 8), 38 atoms in the conventional cell
Cell: a = 9.682 Å, b = 8.494 Å, c = 6.514 Å, β = 99.33 °
Sm ×2 at 0.3371 0.0000 0.6644; neighbours 17 Fe at 3.02–3.41 Å, 2 Ga at 3.11 Å, 3 Sm at 4.02–4.92 Å
Sm ×2 at 0.6583 0.0000 0.3439; neighbours 15 Fe at 3.05–3.35 Å, 4 Ga at 3.18–3.26 Å, 3 Sm at 4.02–4.92 Å
Ga ×4 at 0.4040 0.2505 0.3456; neighbours 9 Fe at 2.48–2.68 Å, 3 Sm at 3.11–3.26 Å
Fe ×2 at 0.0951 0.0000 0.9034; neighbours 13 Fe at 2.39–2.75 Å, 1 Sm at 3.02 Å
Fe ×2 at 0.9039 0.0000 0.0941; neighbours 11 Fe at 2.39–2.77 Å, 2 Ga at 2.68 Å, 1 Sm at 3.09 Å
Fe ×4 at 0.8550 0.1439 0.7123; neighbours 9 Fe at 2.43–2.74 Å, 1 Ga at 2.67 Å, 2 Sm at 3.04–3.07 Å
Fe ×4 at 0.5013 0.2070 0.9986; neighbours 10 Fe at 2.44–3.52 Å, 1 Ga at 2.61 Å, 2 Sm at 3.04–3.06 Å
Fe ×4 at 0.1454 0.1432 0.2860; neighbours 8 Fe at 2.43–2.75 Å, 2 Ga at 2.59–2.63 Å, 2 Sm at 3.05–3.08 Å
Fe ×4 at 0.2507 0.2507 0.9982; neighbours 9 Fe at 2.43–2.62 Å, 1 Ga at 2.50 Å, 2 Sm at 3.25–3.32 Å
Fe ×2 at 0.0047 0.0000 0.5029; neighbours 8 Fe at 2.44–2.68 Å, 2 Ga at 2.48 Å, 2 Sm at 3.22–3.35 Å
Fe ×2 at 0.6568 0.0000 0.8456; neighbours 9 Fe at 2.45–2.66 Å, 3 Sm at 3.13–3.27 Å
Fe ×4 at 0.5950 0.7491 0.6609; neighbours 8 Fe at 2.45–2.72 Å, 1 Ga at 2.53 Å, 3 Sm at 3.10–3.29 Å
Fe ×2 at 0.3413 0.0000 0.1424; neighbours 7 Fe at 2.43–2.63 Å, 2 Ga at 2.53 Å, 3 Sm at 3.11–3.41 Å
Volume 264.3 Å³ per formula unit, formation energy -0.078 eV/atom

### Sm2Fe15Ga2
Space group R-3m (No. 166), 57 atoms in the conventional cell
Cell: a = 8.541 Å, c = 12.561 Å
Sm ×6 at 0.3333 0.6667 0.3205; neighbours 18 Fe at 3.00–3.34 Å, 1 Ga at 3.06 Å, 4 Sm at 3.87–4.94 Å
Ga ×6 at 0.3333 0.6667 0.5638; neighbours 1 Ga at 2.59 Å, 12 Fe at 2.59–2.87 Å, 1 Sm at 3.06 Å
Fe ×9 at 0.8333 0.6667 0.1667; neighbours 8 Fe at 2.47 Å, 2 Ga at 2.59 Å, 2 Sm at 3.34 Å
Fe ×18 at 0.9664 0.3333 0.3333; neighbours 9 Fe at 2.47–3.42 Å, 2 Ga at 2.87 Å, 2 Sm at 3.00 Å
Fe ×18 at 0.1664 0.3327 0.1755; neighbours 8 Fe at 2.47–2.62 Å, 1 Ga at 2.62 Å, 3 Sm at 3.07–3.26 Å
Volume 264.5 Å³ per formula unit, formation energy -0.023 eV/atom

### Sm4Fe31Ga3
Space group P1 (No. 1), 38 atoms in the conventional cell
Cell: a = 6.422 Å, b = 6.493 Å, c = 12.911 Å, α = 83.10 °, β = 82.72 °, γ = 82.99 °
Sm ×1 at 0.6626 0.6643 0.3312; neighbours 17 Fe at 3.01–3.40 Å, 2 Ga at 3.10 Å, 2 Sm at 4.03–4.92 Å
Sm ×1 at 0.6600 0.6621 0.8314; neighbours 18 Fe at 3.02–3.33 Å, 1 Ga at 3.11 Å, 3 Sm at 3.97–4.92 Å
Sm ×1 at 0.3400 0.3426 0.1694; neighbours 16 Fe at 3.03–3.31 Å, 3 Ga at 3.17–3.29 Å, 3 Sm at 4.03–4.92 Å
Sm ×1 at 0.3424 0.3436 0.6724; neighbours 16 Fe at 3.04–3.36 Å, 3 Ga at 3.17–3.25 Å, 2 Sm at 3.97–4.92 Å
Ga ×1 at 0.8448 0.3458 0.1729; neighbours 9 Fe at 2.49–2.69 Å, 3 Sm at 3.10–3.25 Å
Ga ×1 at 0.8483 0.3450 0.6725; neighbours 9 Fe at 2.48–2.67 Å, 3 Sm at 3.11–3.25 Å
Ga ×1 at 0.3456 0.3454 0.4236; neighbours 9 Fe at 2.48–2.68 Å, 3 Sm at 3.11–3.29 Å
Fe ×1 at 0.9048 0.9031 0.4523; neighbours 13 Fe at 2.39–2.76 Å, 1 Sm at 3.01 Å
Fe ×1 at 0.9053 0.9037 0.9519; neighbours 13 Fe at 2.39–2.77 Å, 1 Sm at 3.03 Å
Fe ×1 at 0.0973 0.0955 0.0471; neighbours 12 Fe at 2.39–2.78 Å, 1 Ga at 2.69 Å, 1 Sm at 3.06 Å
Fe ×1 at 0.0963 0.0936 0.5483; neighbours 11 Fe at 2.39–2.77 Å, 2 Ga at 2.67 Å, 1 Sm at 3.10 Å
Fe ×1 at 0.2895 0.7114 0.5006; neighbours 9 Fe at 2.42–2.74 Å, 1 Ga at 2.65 Å, 2 Sm at 3.05–3.08 Å
Fe ×1 at 0.2914 0.7094 0.0002; neighbours 10 Fe at 2.44–2.76 Å, 2 Sm at 3.02–3.05 Å
Fe ×1 at 0.7056 0.9983 0.1458; neighbours 10 Fe at 2.44–3.53 Å, 1 Ga at 2.60 Å, 2 Sm at 3.04 Å
Fe ×1 at 0.7061 0.9980 0.6456; neighbours 10 Fe at 2.44–3.52 Å, 1 Ga at 2.61 Å, 2 Sm at 3.05 Å
Fe ×1 at 0.9972 0.2862 0.3557; neighbours 8 Fe at 2.44–2.76 Å, 2 Ga at 2.59–2.64 Å, 2 Sm at 3.07 Å
Fe ×1 at 0.0012 0.2881 0.8561; neighbours 9 Fe at 2.43–2.75 Å, 1 Ga at 2.65 Å, 2 Sm at 3.04–3.08 Å
Fe ×1 at 0.2912 0.9983 0.3532; neighbours 10 Fe at 2.44–3.53 Å, 1 Ga at 2.61 Å, 2 Sm at 3.03–3.07 Å
Fe ×1 at 0.2934 0.0008 0.8534; neighbours 11 Fe at 2.44–3.52 Å, 2 Sm at 3.03 Å
Fe ×1 at 0.0005 0.7125 0.1443; neighbours 9 Fe at 2.42–2.75 Å, 1 Ga at 2.66 Å, 2 Sm at 3.05 Å
Fe ×1 at 0.0006 0.7123 0.6442; neighbours 9 Fe at 2.43–2.74 Å, 1 Ga at 2.65 Å, 2 Sm at 3.06 Å
Fe ×1 at 0.7071 0.2898 0.9989; neighbours 9 Fe at 2.43–2.77 Å, 1 Ga at 2.60 Å, 2 Sm at 3.03–3.06 Å
Fe ×1 at 0.7114 0.2861 0.4991; neighbours 8 Fe at 2.43–2.74 Å, 2 Ga at 2.59–2.62 Å, 2 Sm at 3.07–3.09 Å
Fe ×1 at 0.9994 0.9981 0.2495; neighbours 9 Fe at 2.42–2.63 Å, 1 Ga at 2.50 Å, 2 Sm at 3.24–3.31 Å
Fe ×1 at 0.9999 0.9974 0.7500; neighbours 9 Fe at 2.43–2.62 Å, 1 Ga at 2.49 Å, 2 Sm at 3.26–3.32 Å
Fe ×1 at 0.9955 0.5025 0.4977; neighbours 8 Fe at 2.43–2.68 Å, 2 Ga at 2.48 Å, 2 Sm at 3.22–3.36 Å
Fe ×1 at 0.9991 0.5008 0.9986; neighbours 9 Fe at 2.43–2.65 Å, 1 Ga at 2.49 Å, 2 Sm at 3.25–3.29 Å
Fe ×1 at 0.4985 0.0007 0.0001; neighbours 10 Fe at 2.43–2.63 Å, 2 Sm at 3.27–3.29 Å
Fe ×1 at 0.4988 0.9979 0.5000; neighbours 9 Fe at 2.42–2.62 Å, 1 Ga at 2.49 Å, 2 Sm at 3.25–3.33 Å
Fe ×1 at 0.3430 0.3437 0.9228; neighbours 9 Fe at 2.45–2.65 Å, 3 Sm at 3.11–3.23 Å
Fe ×1 at 0.3429 0.8460 0.1719; neighbours 9 Fe at 2.45–2.66 Å, 3 Sm at 3.12–3.27 Å
Fe ×1 at 0.3432 0.8454 0.6713; neighbours 9 Fe at 2.45–2.65 Å, 3 Sm at 3.12–3.26 Å
Fe ×1 at 0.1537 0.6602 0.3280; neighbours 8 Fe at 2.45–2.71 Å, 1 Ga at 2.53 Å, 3 Sm at 3.11–3.28 Å
Fe ×1 at 0.1582 0.6581 0.8287; neighbours 9 Fe at 2.46–2.69 Å, 3 Sm at 3.07–3.23 Å
Fe ×1 at 0.6552 0.6609 0.0755; neighbours 8 Fe at 2.45–2.68 Å, 1 Ga at 2.53 Å, 3 Sm at 3.10–3.31 Å
Fe ×1 at 0.6557 0.6598 0.5766; neighbours 8 Fe at 2.45–2.70 Å, 1 Ga at 2.53 Å, 3 Sm at 3.09–3.30 Å
Fe ×1 at 0.6581 0.1422 0.3293; neighbours 7 Fe at 2.43–2.62 Å, 2 Ga at 2.52 Å, 3 Sm at 3.10–3.40 Å
Fe ×1 at 0.6560 0.1503 0.8300; neighbours 8 Fe at 2.44–2.65 Å, 1 Ga at 2.53 Å, 3 Sm at 3.10–3.33 Å
Volume 527.1 Å³ per formula unit, formation energy -0.052 eV/atom

### SmFe2Ga8
Space group Pbam (No. 55), 44 atoms in the conventional cell
Cell: a = 12.335 Å, b = 14.312 Å, c = 3.990 Å
Sm ×4 at 0.3419 0.1805 0.5000; neighbours 15 Ga at 3.07–3.92 Å, 5 Fe at 3.96–4.02 Å, 2 Sm at 3.99 Å
Ga ×2 at 0.0000 0.5000 0.5000; neighbours 2 Fe at 2.33 Å, 8 Ga at 2.77–2.89 Å, 2 Sm at 3.24 Å
Ga ×2 at 0.5000 0.5000 0.0000; neighbours 4 Fe at 2.44 Å, 8 Ga at 2.68–2.90 Å
Ga ×4 at 0.2383 0.3244 0.0000; neighbours 2 Fe at 2.53 Å, 8 Ga at 2.61–3.03 Å, 2 Sm at 3.14 Å
Ga ×4 at 0.4500 0.3173 0.0000; neighbours 2 Fe at 2.59 Å, 6 Ga at 2.61–2.85 Å, 2 Sm at 3.10 Å
Ga ×4 at 0.1642 0.1224 0.0000; neighbours 2 Fe at 2.59 Å, 6 Ga at 2.61–3.03 Å, 2 Sm at 3.08 Å
Ga ×4 at 0.3372 0.4543 0.5000; neighbours 3 Fe at 2.40–2.53 Å, 6 Ga at 2.90–2.99 Å, 2 Sm at 3.92 Å
Ga ×4 at 0.0972 0.2465 0.5000; neighbours 2 Fe at 2.33 Å, 8 Ga at 2.80–2.87 Å, 2 Sm at 3.16–3.32 Å
Ga ×4 at 0.3312 0.0105 0.0000; neighbours 2 Fe at 2.53 Å, 8 Ga at 2.61–2.99 Å, 2 Sm at 3.15 Å
Ga ×4 at 0.0225 0.3672 0.0000; neighbours 2 Fe at 2.61 Å, 8 Ga at 2.73–2.94 Å, 2 Sm at 3.07 Å
Fe ×4 at 0.1518 0.4031 0.5000; neighbours 9 Ga at 2.33–2.61 Å, 3 Sm at 3.96–4.01 Å
Fe ×4 at 0.0348 0.0928 0.5000; neighbours 9 Ga at 2.33–2.59 Å, 1 Fe at 2.79 Å, 2 Sm at 3.99–4.02 Å
Volume 176.1 Å³ per formula unit, formation energy -0.370 eV/atom

### TaFe2Ga
Space group Fm-3m (No. 225), 16 atoms in the conventional cell
Cell: a = 5.896 Å
Ta ×4 at 0.0000 0.5000 0.0000; neighbours 8 Fe at 2.55 Å, 6 Ga at 2.95 Å, 12 Ta at 4.17 Å
Ga ×4 at 0.0000 0.0000 0.0000; neighbours 8 Fe at 2.55 Å, 6 Ta at 2.95 Å
Fe ×8 at 0.7500 0.2500 0.2500; neighbours 4 Ga at 2.55 Å, 4 Ta at 2.55 Å, 6 Fe at 2.95 Å
Volume 51.2 Å³ per formula unit, formation energy -0.321 eV/atom

### TbFe6Ga6
Space group Fmmm (No. 69), 52 atoms in the conventional cell
Cell: a = 5.193 Å, b = 12.003 Å, c = 12.204 Å
Tb ×4 at 0.5000 0.5000 0.0000; neighbours 8 Ga at 3.01–3.27 Å, 12 Fe at 3.16–3.32 Å
Ga ×8 at 0.2500 0.2500 0.5000; neighbours 4 Fe at 2.55 Å, 6 Ga at 2.60–2.77 Å, 2 Tb at 3.27 Å
Ga ×16 at 0.0000 0.3325 0.3162; neighbours 6 Fe at 2.53–2.90 Å, 3 Ga at 2.56–2.77 Å, 1 Tb at 3.01 Å
Fe ×16 at 0.5000 0.1031 0.1078; neighbours 4 Fe at 2.48–2.63 Å, 6 Ga at 2.55–2.90 Å, 2 Tb at 3.16 Å
Fe ×8 at 0.7500 0.0000 0.2500; neighbours 6 Fe at 2.50–2.60 Å, 4 Ga at 2.53 Å, 2 Tb at 3.32 Å
Volume 190.2 Å³ per formula unit, formation energy -0.195 eV/atom

# Polymorphs of Fe3Ga (±3 kJ/mol)

a) Pm-3m, 48.5 Å³ per formula unit, energy above the lowest 0.0 kJ/mol; a = 3.648 Å
   Ga (0.500, 0.500, 0.500): 12 Fe at 2.58 Å
   Fe (0.500, 0.000, 0.000): 4 Ga at 2.58 Å, 8 Fe at 2.58 Å
b) P6_3/mmc, 48.5 Å³ per formula unit, energy above the lowest 8.1 kJ/mol; a = 5.162 Å, c = 4.202 Å
   Ga (0.333, 0.667, 0.750): 12 Fe at 2.58–2.61 Å
   Fe (0.839, 0.161, 0.750): 8 Fe at 2.49–2.67 Å, 4 Ga at 2.58–2.61 Å
c) Fm-3m, 48.1 Å³ per formula unit, energy above the lowest 12.2 kJ/mol; a = 5.775 Å
   Ga (0.500, 0.000, 0.000): 14 Fe at 2.50–2.89 Å
   Fe (0.000, 0.000, 0.000): 8 Fe at 2.50 Å, 6 Ga at 2.89 Å
   Fe (0.250, 0.250, 0.250): 4 Ga at 2.50 Å, 10 Fe at 2.50–2.89 Å
d) I4/mmm, 48.4 Å³ per formula unit, energy above the lowest 9.8 kJ/mol; a = 3.848 Å, c = 6.537 Å
   Ga (0.500, 0.500, 0.500): 14 Fe at 2.52–3.27 Å
   Fe (0.000, 0.000, 0.500): 8 Fe at 2.52 Å, 6 Ga at 2.72–3.27 Å
   Fe (0.500, 0.000, 0.750): 4 Ga at 2.52 Å, 10 Fe at 2.52–3.27 Å